# Relaxed crystal structures (computed, machine-learned potential, ±0.05 eV per atom)

CeGaGe
Space group Imma (No. 74), 12 atoms in the conventional cell
Cell: a = 4.279 Å, b = 4.342 Å, c = 14.403 Å
Ce ×4 at 0.0000 0.2500 0.3781; neighbours 6 Ge at 3.20–3.25 Å, 6 Ga at 3.24–3.31 Å, 8 Ce at 4.13–4.34 Å
Ga ×4 at 0.5000 0.7500 0.2891; neighbours 2 Ga at 2.42 Å, 1 Ge at 2.42 Å, 6 Ce at 3.24–3.31 Å
Ge ×4 at 0.5000 0.7500 0.4571; neighbours 1 Ga at 2.42 Å, 2 Ge at 2.50 Å, 6 Ce at 3.20–3.25 Å
Volume 66.9 Å³ per formula unit, formation energy -2.40 eV per formula unit

WRu
Space group P-6m2 (No. 187), 2 atoms in the conventional cell
Cell: a = 2.768 Å, c = 4.412 Å
Ru ×1 at 0.6667 0.3333 0.5000; neighbours 6 W at 2.72 Å, 6 Ru at 2.77 Å
W ×1 at 0.3333 0.6667 0.0000; neighbours 6 Ru at 2.72 Å, 6 W at 2.77 Å
Volume 29.3 Å³ per formula unit, formation energy 0.24 eV per formula unit
Same arrangement of atoms: SmTh, PtAu, FeAl, TbSc

Na3Dy
Space group P2_1/m (No. 11), 8 atoms in the conventional cell
Cell: a = 8.749 Å, b = 3.500 Å, c = 9.104 Å, β = 95.11 °
Na ×2 at 0.3255 0.2500 0.9107; neighbours 10 Na at 3.50–3.88 Å, 2 Dy at 3.74 Å
Na ×2 at 0.4255 0.2500 0.3343; neighbours 9 Na at 3.50–3.88 Å, 3 Dy at 3.70–3.77 Å
Na ×2 at 0.9190 0.2500 0.8241; neighbours 9 Na at 3.50–3.81 Å, 3 Dy at 3.60–3.67 Å
Dy ×2 at 0.1548 0.7500 0.5713; neighbours 4 Dy at 3.39–3.50 Å, 8 Na at 3.60–3.77 Å
Volume 138.8 Å³ per formula unit, formation energy 0.75 eV per formula unit

MoH38C13P4N4Cl4
Space group P2_1/c (No. 14), 256 atoms in the conventional cell
Cell: a = 12.386 Å, b = 15.799 Å, c = 15.664 Å, β = 90.06 °
Mo: neighbours 4 N at 1.80–1.85 Å
P: neighbours 1 N at 1.59 Å, 3 C at 1.78 Å
H: neighbours 1 C at 1.09 Å
C: neighbours 2 to 3 H at 1.09 Å, 0 to 2 Cl at 1.77 Å, 0 to 1 P at 1.78 Å
N: neighbours 1 P at 1.59 Å, 1 Mo at 1.80–1.85 Å
Cl: neighbours 0 to 1 C at 1.77 Å
Volume 766.4 Å³ per formula unit, formation energy -16.22 eV per formula unit